Crystal structures (calculated, from a machine-learned potential, ±1.2 kcal/mol per atom)

Fe3TiO6
Space group P1 (No. 1), 40 atoms in the conventional cell
Cell: a = 5.889 Å, b = 5.894 Å, c = 14.421 Å, α = 89.20 °, β = 89.26 °, γ = 60.44 °
Ti ×1 at 0.5174 0.0195 0.9930
Ti ×1 at 0.1517 0.1651 0.8268
Ti ×1 at 0.5192 0.4945 0.5012
Ti ×1 at 0.0057 0.9844 0.5043
Fe ×1 at 0.8271 0.3242 0.2945
Fe ×1 at 0.1673 0.6670 0.9582
Fe ×1 at 0.4827 0.9961 0.6266
Fe ×1 at 0.8433 0.3433 0.0383
Fe ×1 at 0.1813 0.6663 0.7074
Fe ×1 at 0.5018 0.0076 0.3768
Fe ×1 at 0.8269 0.3356 0.6681
Fe ×1 at 0.1532 0.6507 0.3364
Fe ×1 at 0.3337 0.8336 0.1675
Fe ×1 at 0.8340 0.8314 0.1678
Fe ×1 at 0.6639 0.6683 0.8295
Fe ×1 at 0.3315 0.3349 0.1681
O ×1 at 0.1693 0.6695 0.0888
O ×1 at 0.4798 0.0010 0.7562
O ×1 at 0.8239 0.3193 0.4265
O ×1 at 0.0017 0.5011 0.2522
O ×1 at 0.3407 0.8567 0.9156
O ×1 at 0.6673 0.1669 0.5754
O ×1 at 0.4808 0.5143 0.2490
O ×1 at 0.8142 0.8284 0.9218
O ×1 at 0.1408 0.1461 0.5824
O ×1 at 0.0152 0.9788 0.2492
O ×1 at 0.3281 0.3131 0.9202
O ×1 at 0.6426 0.6585 0.5786
O ×1 at 0.4978 0.9982 0.2454
O ×1 at 0.8537 0.3452 0.9096
O ×1 at 0.1757 0.6710 0.5745
O ×1 at 0.6610 0.1630 0.0782
O ×1 at 0.0057 0.4908 0.7552
O ×1 at 0.3219 0.8221 0.4227
O ×1 at 0.1935 0.1504 0.0827
O ×1 at 0.5160 0.5147 0.7492
O ×1 at 0.8488 0.8507 0.4156
O ×1 at 0.6481 0.6940 0.0820
O ×1 at 0.0158 0.0058 0.7558
O ×1 at 0.3503 0.3512 0.4155
Volume 108.8 Å³ per formula unit, formation energy -479 kcal/mol

La3In4Ge
Space group I4/mcm (No. 140), 32 atoms in the conventional cell
Cell: a = 8.564 Å, c = 12.001 Å
La ×4 at 0.5000 0.5000 0.7500
La ×8 at 0.8360 0.3360 0.5000
In ×16 at 0.6436 0.1436 0.3148
Ge ×4 at 0.5000 0.5000 0.0000
Volume 220.0 Å³ per formula unit, formation energy -133 kcal/mol
Same arrangement of atoms: Nd3In4Ge, Ce3In4Ge

PtH9N2ClO2
Space group P2_1/c (No. 14), 60 atoms in the conventional cell
Cell: a = 7.838 Å, b = 4.250 Å, c = 18.791 Å, β = 110.50 °
H ×4 at 0.5106 0.2579 0.2385
H ×4 at 0.2305 0.7498 0.2601
H ×4 at 0.0242 0.6912 0.2450
H ×4 at 0.5797 0.4933 0.0829
H ×4 at 0.7179 0.6567 0.1600
H ×4 at 0.6855 0.8189 0.0763
H ×4 at 0.2450 0.4391 0.1480
H ×4 at 0.1415 0.1123 0.1581
H ×4 at 0.1027 0.2603 0.0727
Pt ×4 at 0.4108 0.9643 0.1156
N ×4 at 0.6226 0.7051 0.1083
N ×4 at 0.2005 0.2247 0.1246
Cl ×4 at 0.2319 0.8002 0.9957
O ×4 at 0.5699 0.0860 0.2212
O ×4 at 0.1094 0.8565 0.2443
Volume 146.6 Å³ per formula unit, formation energy -225 kcal/mol

Li4WO6
Space group Cm (No. 8), 22 atoms in the conventional cell
Cell: a = 5.479 Å, b = 8.473 Å, c = 5.335 Å, β = 113.25 °
Li ×4 at 0.0617 0.8445 0.5114
Li ×4 at 0.9588 0.3615 0.0076
W ×2 at 0.4303 0.5000 0.9331
O ×4 at 0.2738 0.6772 0.7609
O ×4 at 0.7571 0.5902 0.2656
O ×2 at 0.6909 0.5000 0.7842
O ×2 at 0.2749 0.5000 0.1901
Volume 113.8 Å³ per formula unit, formation energy -511 kcal/mol

Sr3CaNi2W2O12
Space group P1 (No. 1), 20 atoms in the conventional cell
Cell: a = 5.526 Å, b = 5.526 Å, c = 7.814 Å, α = 89.97 °, β = 89.92 °, γ = 89.95 °
Sr ×1 at 0.9779 0.4948 0.2507
Sr ×1 at 0.4822 0.0009 0.2497
Sr ×1 at 0.0186 0.5037 0.7494
Ca ×1 at 0.5311 0.9968 0.7512
Ni ×1 at 0.0013 0.9996 0.9991
Ni ×1 at 0.4989 0.5003 0.5013
W ×1 at 0.4993 0.4983 0.9971
W ×1 at 0.0002 0.0018 0.5026
O ×1 at 0.9699 0.0504 0.7428
O ×1 at 0.4916 0.5499 0.2397
O ×1 at 0.0183 0.9481 0.2603
O ×1 at 0.5044 0.4306 0.7576
O ×1 at 0.7303 0.2138 0.4697
O ×1 at 0.7681 0.7147 0.9762
O ×1 at 0.2755 0.7965 0.5409
O ×1 at 0.2273 0.2898 0.0213
O ×1 at 0.2108 0.2723 0.4803
O ×1 at 0.2932 0.7733 0.9584
O ×1 at 0.7853 0.7316 0.5214
O ×1 at 0.7157 0.2329 0.0303
Volume 238.6 Å³ per formula unit, formation energy -1220 kcal/mol

Ce16O27
Space group P1 (No. 1), 86 atoms in the conventional cell
Cell: a = 9.504 Å, b = 9.593 Å, c = 15.639 Å, α = 89.90 °, β = 89.72 °, γ = 70.54 °
Ce: neighbours 6 to 8 O at 2.18–2.66 Å
O: neighbours 4 Ce at 2.18–2.66 Å
Volume 672.1 Å³ per formula unit, formation energy -3745 kcal/mol